# Median bond lengths in relaxed crystals (calculated)

| bond | neighbours | average length, median (Å) | average length, middle 80% (Å) | crystals | example |
| --- | --- | --- | --- | --- | --- |
| Cu–O | 1 | 1.95 | 1.91–2.11 | 9 | MgCuMnO2 |
| Cu–O | 2 | 1.84 | 1.80–1.92 | 373 | Cu2Ta4O11 |
| Cu–O | 3 | 1.97 | 1.84–2.07 | 159 | Cu2NbV3P6O24 |
| Cu–O | 4 | 1.94 | 1.84–2.01 | 1730 | LiCu2PO4 |
| Cu–O | 5 | 2.04 | 1.99–2.10 | 352 | Cu5V16O40 |
| Cu–O | 6 | 2.01 | 1.94–2.19 | 453 | Li3CuNi3O8 |

* * *

# Crystal structures of CuO2 (±7 meV/atom)

a) I4_1/amd, 33.5 Å³ per formula unit, relative energy 278 meV/atom
   Cu: 6 O at 1.87–2.05 Å
   O: 3 Cu at 1.87–2.05 Å
b) C2/m, 30.4 Å³ per formula unit, relative energy 254 meV/atom
   Cu: 6 O at 1.88–2.04 Å
   O: 3 Cu at 1.88–2.04 Å
c) C2/m, 42.4 Å³ per formula unit, relative energy 658 meV/atom
   Cu: 6 Cu at 2.56 Å
   O: 1 O at 1.21 Å
d) C2/m, 30.7 Å³ per formula unit, relative energy 238 meV/atom
   Cu: 6 O at 1.84–2.39 Å
   O: 3 Cu at 1.84–2.39 Å
e) C2/m, 29.9 Å³ per formula unit, relative energy 0 meV/atom
   Cu: 6 O at 1.94–2.03 Å
   O: 1 O at 1.35 Å, 2 Cu at 2.03 Å
   O: 4 Cu at 1.94–2.00 Å